Polymorphs of MgAu3 (computed, from a machine-learned potential, ±3 kJ/mol)

A) P6_3/mmc, 66.7 Å³ per formula unit, energy above the lowest 3.5 kJ/mol; a = 5.705 Å, c = 4.731 Å
   Mg: 12 Au at 2.85–2.88 Å
   Au: 8 Au at 2.83–2.89 Å, 4 Mg at 2.85–2.88 Å

B) Pm-3m, 66.7 Å³ per formula unit, energy above the lowest 7.3 kJ/mol; a = 4.055 Å
   Mg: 12 Au at 2.87 Å
   Au: 8 Au at 2.87 Å, 4 Mg at 2.87 Å

C) Cmcm, 66.5 Å³ per formula unit, energy above the lowest 0.0 kJ/mol; a = 5.691 Å, b = 19.909 Å, c = 9.395 Å
   Mg: 12 Au at 2.83–2.89 Å
   Au: 8 Au at 2.83–2.91 Å, 4 Mg at 2.83–2.89 Å

D) I4/mmm, 66.6 Å³ per formula unit, energy above the lowest 2.6 kJ/mol; a = 4.021 Å, c = 8.243 Å
   Mg: 12 Au at 2.84–2.88 Å
   Au: 4 Mg at 2.84–2.88 Å, 8 Au at 2.84–2.88 Å


Polymorphs of MgAu4Se4Cl4O12 (±4 kcal/mol)

A) P1, 493.0 Å³ per formula unit, relative energy 35.5 kcal/mol; a = 5.051 Å, b = 9.577 Å, c = 10.391 Å, α = 97.4 °, β = 90.1 °, γ = 98.4 °
   Mg: 4 O at 1.88–2.17 Å, 1 Cl at 2.58 Å
   Au: 2 to 4 O at 1.97–2.23 Å, 0 to 2 Cl at 2.27–2.53 Å
   Se: 3 O at 1.64–1.76 Å
   Cl: 1 to 2 Au at 2.27–2.53 Å, 0 to 1 Mg at 2.58 Å
   O: 1 Se at 1.64–1.76 Å, 0 to 1 Mg at 1.88–2.17 Å, 0 to 1 Au at 1.97–2.23 Å

B) P1, 455.7 Å³ per formula unit, relative energy 33.6 kcal/mol; a = 4.599 Å, b = 9.976 Å, c = 10.294 Å, α = 100.8 °, β = 92.1 °, γ = 99.9 °
   Mg: 3 O at 1.91–1.99 Å, 1 Cl at 2.50 Å
   Au: 2 to 3 O at 1.96–2.06 Å, 0 to 2 Cl at 2.25–2.32 Å
   Se: 3 O at 1.63–1.80 Å
   Cl: 1 Au at 2.25–2.32 Å, 0 to 1 Mg at 2.50 Å
   O: 1 Se at 1.63–1.80 Å, 0 to 1 Mg at 1.91–1.99 Å, 0 to 1 Au at 1.96–2.06 Å

C) P1, 442.0 Å³ per formula unit, relative energy 0.0 kcal/mol; a = 4.377 Å, b = 9.541 Å, c = 10.626 Å, α = 84.9 °, β = 89.7 °, γ = 89.0 °
   Mg: 6 O at 1.94–2.55 Å
   Au: 0 to 2 Cl at 2.26–2.30 Å, 0 to 4 O at 1.96–2.02 Å
   Se: 3 O at 1.65–1.75 Å
   Cl: 1 to 2 Au at 2.26–2.30 Å
   O: 1 Se at 1.65–1.75 Å, 0 to 1 Au at 1.96–2.02 Å, 0 to 2 Mg at 1.94–2.55 Å

D) P1, 486.4 Å³ per formula unit, relative energy 26.3 kcal/mol; a = 4.209 Å, b = 10.605 Å, c = 11.101 Å, α = 92.8 °, β = 98.2 °, γ = 96.4 °
   Mg: 4 O at 1.92–2.08 Å
   Au: 2 to 3 O at 1.95–2.06 Å, 0 to 2 Cl at 2.24–2.30 Å
   Se: 3 O at 1.65–1.82 Å
   Cl: 1 Au at 2.24–2.30 Å
   O: 1 Se at 1.65–1.82 Å, 0 to 1 Mg at 1.92–2.08 Å, 0 to 1 Au at 1.95–2.06 Å

E) P1, 452.7 Å³ per formula unit, relative energy 25.3 kcal/mol; a = 4.458 Å, b = 10.050 Å, c = 10.744 Å, α = 70.3 °, β = 87.3 °, γ = 88.9 °
   Mg: 3 O at 1.88–2.07 Å, 1 Cl at 2.39 Å
   Au: 1 to 4 O at 1.96–2.02 Å, 0 to 2 Cl at 2.24–2.28 Å
   Se: 3 O at 1.64–1.80 Å
   Cl: 1 Au at 2.24–2.28 Å, 0 to 1 Mg at 2.39 Å
   O: 1 Se at 1.64–1.80 Å, 0 to 1 Au at 1.96–2.02 Å, 0 to 1 Mg at 1.88–2.07 Å

F) P1, 438.9 Å³ per formula unit, relative energy 41.3 kcal/mol; a = 4.197 Å, b = 9.817 Å, c = 10.995 Å, α = 98.0 °, β = 99.0 °, γ = 96.4 °
   Mg: 1 O at 2.01 Å, 4 Cl at 2.34–2.62 Å
   Au: 2 to 4 O at 1.96–2.10 Å, 0 to 2 Cl at 2.25–2.32 Å
   Se: 3 O at 1.63–1.77 Å
   Cl: 0 to 2 Mg at 2.34–2.62 Å, 0 to 1 Au at 2.25–2.32 Å
   O: 1 Se at 1.63–1.77 Å, 0 to 1 Au at 1.96–2.10 Å, 0 to 1 Mg at 2.01 Å